Crystal structures (calculated, ±0.07 eV per atom)

Li4V3O8
Space group Cc (No. 9), 60 atoms in the conventional cell
Cell: a = 10.632 Å, b = 5.713 Å, c = 9.888 Å, β = 108.28 °
Li ×4 at 0.7493 0.7605 0.5054
Li ×4 at 0.5002 0.7524 0.7461
Li ×4 at 0.7149 0.7738 0.8174
Li ×4 at 0.2859 0.2566 0.1763
V ×4 at 0.4896 0.0076 0.4977
V ×4 at 0.4930 0.2373 0.7437
V ×4 at 0.5158 0.4952 0.9985
O ×4 at 0.3966 0.7433 0.3849
O ×4 at 0.6047 0.2455 0.6196
O ×4 at 0.4021 0.4803 0.6336
O ×4 at 0.3867 0.9970 0.1277
O ×4 at 0.3957 0.2361 0.3902
O ×4 at 0.6081 0.4935 0.3819
O ×4 at 0.6031 0.0270 0.8656
O ×4 at 0.6045 0.7615 0.6111
Volume 142.6 Å³ per formula unit, formation energy -36.66 eV per formula unit

ZnH2N2O7
Space group Pbca (No. 61), 96 atoms in the conventional cell
Cell: a = 5.823 Å, b = 17.694 Å, c = 9.645 Å
Zn ×8 at 0.5354 0.3482 0.0998
H ×8 at 0.2842 0.4394 0.9685
H ×8 at 0.2941 0.3677 0.8769
N ×8 at 0.8187 0.2023 0.3669
N ×8 at 0.8504 0.4487 0.1577
O ×8 at 0.7594 0.1432 0.3121
O ×8 at 0.7596 0.2188 0.4892
O ×8 at 0.9409 0.2494 0.3019
O ×8 at 0.9911 0.4963 0.1861
O ×8 at 0.7068 0.4566 0.0608
O ×8 at 0.8331 0.3859 0.2242
O ×8 at 0.2871 0.3844 0.9732
Volume 124.2 Å³ per formula unit, formation energy -8.93 eV per formula unit

ThSc
Space group R-3m (No. 166), 6 atoms in the conventional cell
Cell: a = 3.460 Å, c = 16.456 Å
Th ×3 at 0.0000 0.0000 0.5000
Sc ×3 at 0.3333 0.6667 0.6667
Volume 56.9 Å³ per formula unit, formation energy 0.09 eV per formula unit

NiTa4S8
Space group P-3m1 (No. 164), 13 atoms in the conventional cell
Cell: a = 3.316 Å, c = 23.891 Å
Ta ×2 at 0.0000 0.0000 0.8755
Ta ×2 at 0.0000 0.0000 0.3744
Ni ×1 at 0.0000 0.0000 0.0000
S ×2 at 0.3333 0.6667 0.1891
S ×2 at 0.3333 0.6667 0.6908
S ×2 at 0.6667 0.3333 0.9414
S ×2 at 0.6667 0.3333 0.4395
Volume 227.4 Å³ per formula unit, formation energy -14.45 eV per formula unit